# Coordination of Hg by Te alone, 50 crystal sites (computed)

4: share 94%. 6: share 4%. 5: share 2%.